Relaxed crystal structures (computed, from a machine-learned potential, ±5 kJ/mol per atom)

LiVHP3O10
Space group P1 (No. 1), 16 atoms in the conventional cell
Cell: a = 6.270 Å, b = 6.294 Å, c = 6.361 Å, α = 84.69 °, β = 72.16 °, γ = 73.21 °
Li ×1 at 0.5123 0.1554 0.8630
V ×1 at 0.9959 0.6564 0.3427
P ×1 at 0.8835 0.1899 0.4583
P ×1 at 0.5000 0.5639 0.4231
P ×1 at 0.1037 0.5539 0.8047
H ×1 at 0.0439 0.2312 0.7970
O ×1 at 0.0472 0.3328 0.3589
O ×1 at 0.0339 0.6557 0.0240
O ×1 at 0.3415 0.6030 0.2839
O ×1 at 0.6426 0.3115 0.3959
O ×1 at 0.1639 0.2906 0.8233
O ×1 at 0.8139 0.1778 0.7078
O ×1 at 0.3559 0.5825 0.6807
O ×1 at 0.6523 0.7126 0.3922
O ×1 at 0.9683 0.9718 0.3423
O ×1 at 0.9409 0.6441 0.6695
Volume 228.7 Å³ per formula unit, formation energy -3635 kJ/mol

BaMo2P4O16
Space group P2_1/c (No. 14), 46 atoms in the conventional cell
Cell: a = 6.435 Å, b = 12.358 Å, c = 9.135 Å, β = 124.04 °
Ba ×2 at 0.0000 0.0000 0.5000
Mo ×4 at 0.4592 0.3104 0.6608
P ×4 at 0.1234 0.6936 0.4315
P ×4 at 0.3431 0.5559 0.7488
O ×4 at 0.8234 0.4700 0.1937
O ×4 at 0.7239 0.2842 0.9429
O ×4 at 0.8098 0.3287 0.7013
O ×4 at 0.4661 0.1476 0.6514
O ×4 at 0.1801 0.5870 0.5441
O ×4 at 0.6823 0.6546 0.5495
O ×4 at 0.8432 0.7122 0.3323
O ×4 at 0.4945 0.9616 0.7431
Volume 301.0 Å³ per formula unit, formation energy -5527 kJ/mol

Ca3Pb
Space group Pm-3m (No. 221), 4 atoms in the conventional cell
Cell: a = 5.022 Å
Ca ×3 at 0.5000 0.0000 0.0000
Pb ×1 at 0.5000 0.5000 0.5000
Volume 126.7 Å³ per formula unit, formation energy -163 kJ/mol

VH9PO9
Space group P-1 (No. 2), 80 atoms in the conventional cell
Cell: a = 6.371 Å, b = 8.828 Å, c = 13.213 Å, α = 80.56 °, β = 76.99 °, γ = 71.46 °
V ×2 at 0.3528 0.0133 0.8031
V ×2 at 0.7452 0.3822 0.6903
P ×2 at 0.8736 0.0071 0.7569
P ×2 at 0.2177 0.3875 0.7312
H ×2 at 0.8968 0.8681 0.6298
H ×2 at 0.6536 0.1121 0.4967
H ×2 at 0.5680 0.7413 0.8973
H ×2 at 0.3170 0.9857 0.0399
H ×2 at 0.8610 0.4880 0.4625
H ×2 at 0.3306 0.7331 0.8935
H ×2 at 0.7076 0.8582 0.5106
H ×2 at 0.7203 0.3661 0.4859
H ×2 at 0.5719 0.6801 0.7345
H ×2 at 0.5603 0.6824 0.6154
H ×2 at 0.0949 0.0721 0.0042
H ×2 at 0.0655 0.6425 0.7534
H ×2 at 0.9349 0.8815 0.4506
H ×2 at 0.4995 0.2552 0.5603
H ×2 at 0.8376 0.3298 0.9383
H ×2 at 0.9954 0.3341 0.0128
H ×2 at 0.6722 0.7132 0.0602
H ×2 at 0.7397 0.5549 0.0078
O ×2 at 0.2287 0.2485 0.8162
O ×2 at 0.6478 0.0176 0.8305
O ×2 at 0.0471 0.9850 0.8237
O ×2 at 0.4575 0.7693 0.8502
O ×2 at 0.4225 0.0058 0.6802
O ×2 at 0.2478 0.0121 0.9779
O ×2 at 0.4469 0.3843 0.6642
O ×2 at 0.8606 0.1473 0.6716
O ×2 at 0.0627 0.3951 0.6567
O ×2 at 0.6466 0.6284 0.6706
O ×2 at 0.7012 0.3723 0.8149
O ×2 at 0.8043 0.4143 0.5171
O ×2 at 0.9487 0.8505 0.6975
O ×2 at 0.1227 0.5401 0.7939
O ×2 at 0.8191 0.9111 0.5123
O ×2 at 0.8399 0.3432 0.0094
O ×2 at 0.5492 0.2207 0.4902
O ×2 at 0.7208 0.6704 0.9929
Volume 170.8 Å³ per formula unit, formation energy -3067 kJ/mol